## Crystal structures of CrRu2Ga (calculated, ±3 kJ/mol)

A) C2/m, 53.8 Å³ per formula unit, energy above the lowest 77.6 kJ/mol; a = 8.564 Å, b = 2.750 Å, c = 4.669 Å, β = 101.7 °
   Cr (0.500, 0.500, 0.500): 6 Ru at 2.57–2.66 Å, 4 Ga at 2.71 Å, 2 Cr at 2.75 Å
   Ga (0.500, 0.000, 0.000): 6 Ru at 2.62–2.65 Å, 4 Cr at 2.71 Å, 2 Ga at 2.75 Å
   Ru (0.245, 0.500, 0.744): 3 Cr at 2.57–2.66 Å, 3 Ga at 2.62–2.65 Å, 6 Ru at 2.68–2.75 Å

B) Fm-3m, 52.8 Å³ per formula unit, energy above the lowest 0.0 kJ/mol; a = 5.953 Å
   Cr (0.000, 0.000, 0.500): 8 Ru at 2.58 Å, 6 Ga at 2.98 Å
   Ga (0.500, 0.500, 0.000): 8 Ru at 2.58 Å, 6 Cr at 2.98 Å
   Ru (0.750, 0.750, 0.250): 4 Cr at 2.58 Å, 4 Ga at 2.58 Å, 6 Ru at 2.98 Å

* * *

## Crystal structures of CrRu2Ge (±0.6 kcal/mol)

a) Fm-3m, 52.8 Å³ per formula unit, energy above the lowest 0.0 kcal/mol; a = 5.954 Å
   Cr (0.000, 0.000, 0.000): 8 Ru at 2.58 Å, 6 Ge at 2.98 Å
   Ge (0.500, 0.000, 0.000): 8 Ru at 2.58 Å, 6 Cr at 2.98 Å
   Ru (0.750, 0.250, 0.250): 4 Cr at 2.58 Å, 4 Ge at 2.58 Å, 6 Ru at 2.98 Å

b) Pmm2, 53.8 Å³ per formula unit, energy above the lowest 22.1 kcal/mol; a = 2.805 Å, b = 4.359 Å, c = 4.401 Å
   Cr (0.500, 0.000, 0.726): 6 Ru at 2.52–2.62 Å, 4 Ge at 2.73 Å, 2 Cr at 2.80 Å
   Ge (0.000, 0.500, 0.531): 6 Ru at 2.55–2.67 Å, 4 Cr at 2.73 Å, 2 Ge at 2.80 Å
   Ru (0.500, 0.500, 0.016): 2 Cr at 2.52 Å, 4 Ge at 2.55–2.67 Å, 6 Ru at 2.75–2.80 Å
   Ru (0.000, 0.000, 0.228): 2 Ge at 2.56 Å, 4 Cr at 2.60 Å, 6 Ru at 2.75–2.80 Å